## Lowest-energy products of mixtures of solids, 0 K (calculated, machine-learned potential)

3 GeBr4 + 4 Dy ⟶ 3 Ge + 4 DyBr3   -2111 ± 40 kJ/mol
ReS2 + 2 Mg ⟶ Re + 2 MgS   -496 ± 16 kJ/mol
EuCl2 + Au: no products of lower energy found
Bi2Se3 + ZrSe2: no products of lower energy found
FeBr3 + HfBr4: no products of lower energy found
USe3 + MnSe: no products of lower energy found


CeCl3 + Gd: no products of lower energy found
GaF3 + HF: no products of lower energy found


3 CeS2 + 4 Sm → Ce + 2 CeS + 4 SmS   -224 ± 10 kcal/mol
3 CsCl + 3 PdCl2 → Cs2PdCl4 + CsPd2Cl5   -17 ± 3 kcal/mol
Ac2S3 + NiS: no products of lower energy found
ZrBr4 + W: no products of lower energy found